Crystal structures (computed, ±0.9 kcal/mol per atom)

### Pu2S3
Space group I-42d (No. 122), 80 atoms in the conventional cell
Cell: a = 8.359 Å, c = 25.087 Å
Pu ×8 at 0.0000 0.0000 0.3339; neighbours 8 S at 2.78–2.97 Å
Pu ×8 at 0.7500 0.3799 0.3750; neighbours 8 S at 2.80–3.03 Å
Pu ×16 at 0.1353 0.2576 0.4605; neighbours 8 S at 2.77–3.10 Å
S ×16 at 0.9264 0.6811 0.3541; neighbours 5 Pu at 2.77–2.97 Å
S ×16 at 0.6753 0.0717 0.3167; neighbours 6 Pu at 2.80–3.10 Å
S ×16 at 0.4201 0.1706 0.5164; neighbours 5 Pu at 2.77–2.97 Å
Volume 109.6 Å³ per formula unit, formation energy -251 kcal/mol

### Pu2S3
Space group R-3c (No. 167), 30 atoms in the conventional cell
Cell: a = 7.043 Å, c = 18.520 Å
Pu ×12 at 0.3333 0.6667 0.0195; neighbours 6 S at 2.76–2.82 Å
S ×18 at 0.9621 0.6287 0.0833; neighbours 4 Pu at 2.76–2.82 Å
Volume 132.6 Å³ per formula unit, formation energy -241 kcal/mol